Crystal structures (computed, ±0.7 kcal/mol per atom)

### MgMn6O10F2
Space group P1 (No. 1), 19 atoms in the conventional cell
Cell: a = 4.985 Å, b = 5.580 Å, c = 7.302 Å, α = 81.85 °, β = 84.67 °, γ = 80.90 °
Mg ×1 at 0.5046 0.8411 0.1592; neighbours 1 F at 1.91 Å, 5 O at 1.94–2.10 Å
Mn ×1 at 0.4380 0.4603 0.9701; neighbours 5 O at 1.88–2.06 Å
Mn ×1 at 0.5197 0.8495 0.6671; neighbours 5 O at 1.89–2.30 Å
Mn ×1 at 0.5512 0.2198 0.3528; neighbours 5 O at 1.90–2.00 Å
Mn ×1 at 0.9848 0.3201 0.6635; neighbours 5 O at 1.82–1.92 Å, 1 F at 1.99 Å, 1 Mn at 2.69 Å
Mn ×1 at 0.9951 0.6575 0.3289; neighbours 4 O at 1.84–1.98 Å, 2 F at 1.94–2.23 Å
Mn ×1 at 0.9929 0.0115 0.9823; neighbours 5 O at 1.80–1.95 Å, 1 F at 1.98 Å, 1 Mn at 2.69 Å
O ×1 at 0.8538 0.3518 0.4361; neighbours 3 Mn at 1.82–1.98 Å
O ×1 at 0.8558 0.0345 0.7594; neighbours 3 Mn at 1.80–2.30 Å
O ×1 at 0.8797 0.7135 0.0929; neighbours 2 Mn at 1.84–1.89 Å, 1 Mg at 1.94 Å
O ×1 at 0.6504 0.1707 0.0878; neighbours 3 Mn at 1.92–2.00 Å, 1 Mg at 2.06 Å
O ×1 at 0.6592 0.5171 0.7492; neighbours 3 Mn at 1.88–1.92 Å
O ×1 at 0.6617 0.8694 0.4114; neighbours 3 Mn at 1.93–1.98 Å, 1 Mg at 2.10 Å
O ×1 at 0.3309 0.1576 0.5758; neighbours 3 Mn at 1.89–1.92 Å
O ×1 at 0.3556 0.5167 0.2326; neighbours 3 Mn at 1.92–1.98 Å, 1 Mg at 2.05 Å
O ×1 at 0.3389 0.8167 0.9128; neighbours 3 Mn at 1.93–1.97 Å, 1 Mg at 2.08 Å
O ×1 at 0.1294 0.2956 0.8963; neighbours 3 Mn at 1.83–2.06 Å
F ×1 at 0.1332 0.6287 0.5716; neighbours 2 Mn at 1.94–1.99 Å
F ×1 at 0.1512 0.0083 0.2216; neighbours 1 Mg at 1.91 Å, 2 Mn at 1.98–2.23 Å
Volume 198.0 Å³ per formula unit, formation energy −936 kcal/mol

---

### MgMn6O10F2
Space group P1 (No. 1), 19 atoms in the conventional cell
Cell: a = 5.055 Å, b = 5.638 Å, c = 7.285 Å, α = 81.15 °, β = 83.93 °, γ = 80.03 °
Mg ×1 at 0.0208 0.9901 0.4983; neighbours 5 O at 1.96–2.12 Å, 1 F at 2.03 Å
Mn ×1 at 0.4892 0.5244 0.9897; neighbours 5 O at 1.82–1.96 Å, 1 F at 2.03 Å, 1 Mn at 2.74 Å
Mn ×1 at 0.5229 0.1585 0.3252; neighbours 4 O at 1.82–1.86 Å, 2 F at 1.98–2.03 Å
Mn ×1 at 0.5194 0.8451 0.6676; neighbours 6 O at 1.87–1.98 Å, 1 Mn at 2.74 Å
Mn ×1 at 0.8849 0.6179 0.2986; neighbours 4 O at 1.95–2.15 Å, 1 F at 2.13 Å
Mn ×1 at 0.0690 0.4036 0.7143; neighbours 4 O at 1.85–1.99 Å, 1 F at 2.25 Å
Mn ×1 at 0.9838 0.9950 0.9855; neighbours 5 O at 1.86–2.39 Å
O ×1 at 0.8682 0.6785 0.5839; neighbours 3 Mn at 1.88–2.15 Å, 1 Mg at 2.03 Å
O ×1 at 0.8486 0.9980 0.2435; neighbours 3 Mn at 1.82–2.10 Å, 1 Mg at 2.12 Å
O ×1 at 0.8178 0.3181 0.9053; neighbours 3 Mn at 1.85–1.96 Å
O ×1 at 0.6340 0.7995 0.9086; neighbours 3 Mn at 1.82–2.39 Å
O ×1 at 0.6015 0.4607 0.2294; neighbours 3 Mn at 1.83–1.95 Å
O ×1 at 0.6422 0.1411 0.5555; neighbours 2 Mn at 1.82–1.92 Å, 1 Mg at 1.98 Å
O ×1 at 0.3997 0.8705 0.4269; neighbours 2 Mn at 1.86–1.89 Å, 1 Mg at 1.96 Å
O ×1 at 0.3763 0.5579 0.7474; neighbours 3 Mn at 1.87–1.96 Å
O ×1 at 0.1751 0.0440 0.7437; neighbours 3 Mn at 1.92–1.99 Å, 1 Mg at 2.11 Å
O ×1 at 0.1552 0.6843 0.0700; neighbours 3 Mn at 1.85–2.07 Å
F ×1 at 0.3540 0.2052 0.0869; neighbours 2 Mn at 1.98–2.03 Å
F ×1 at 0.1515 0.3147 0.4215; neighbours 1 Mg at 2.03 Å, 3 Mn at 2.03–2.25 Å
Volume 201.4 Å³ per formula unit, formation energy −923 kcal/mol

---

### MgMn6O8F4
Space group P1 (No. 1), 19 atoms in the conventional cell
Cell: a = 2.940 Å, b = 5.059 Å, c = 13.876 Å, α = 92.40 °, β = 90.14 °, γ = 92.83 °
Mg ×1 at 0.9833 0.6277 0.0120; neighbours 2 F at 1.94–1.96 Å, 4 O at 1.99–2.12 Å
Mn ×1 at 0.9195 0.1373 0.9642; neighbours 4 O at 1.95–2.21 Å, 1 F at 2.31 Å
Mn ×1 at 0.0222 0.0081 0.6565; neighbours 4 O at 1.90–1.92 Å, 2 F at 2.30–2.46 Å
Mn ×1 at 0.0170 0.8798 0.3550; neighbours 4 O at 1.82–2.07 Å, 2 F at 1.95–2.23 Å
Mn ×1 at 0.4935 0.6141 0.8213; neighbours 4 O at 1.87–2.07 Å, 2 F at 1.94–2.20 Å
Mn ×1 at 0.5448 0.4060 0.4935; neighbours 4 O at 1.87–1.91 Å, 2 F at 1.95–1.98 Å
Mn ×1 at 0.4735 0.4280 0.1951; neighbours 4 O at 1.90–1.94 Å, 1 F at 2.18 Å
O ×1 at 0.5125 0.8459 0.7185; neighbours 3 Mn at 1.88–1.91 Å
O ×1 at 0.5545 0.7196 0.4217; neighbours 3 Mn at 1.82–2.05 Å
O ×1 at 0.9630 0.8096 0.8862; neighbours 3 Mn at 1.87–2.07 Å, 1 Mg at 2.01 Å
O ×1 at 0.9871 0.5934 0.2606; neighbours 3 Mn at 1.90 Å
O ×1 at 0.0275 0.2412 0.4317; neighbours 3 Mn at 1.87–2.07 Å
O ×1 at 0.9655 0.3436 0.1074; neighbours 3 Mn at 1.94–2.21 Å, 1 Mg at 1.99 Å
O ×1 at 0.4557 0.4045 0.9369; neighbours 3 Mn at 1.96–2.07 Å, 2 Mg at 2.09–2.12 Å
O ×1 at 0.5303 0.1532 0.5879; neighbours 3 Mn at 1.87–1.92 Å
F ×1 at 0.4985 0.8506 0.0587; neighbours 2 Mg at 1.94–1.96 Å, 1 Mn at 2.31 Å
F ×1 at 0.0522 0.5839 0.5644; neighbours 3 Mn at 1.95–2.46 Å
F ×1 at 0.0339 0.3718 0.7614; neighbours 3 Mn at 1.94–2.30 Å
F ×1 at 0.4654 0.0677 0.2761; neighbours 3 Mn at 1.95–2.23 Å
Volume 205.9 Å³ per formula unit, formation energy −993 kcal/mol

---

### MgMn6O8F4
Space group P-1 (No. 2), 19 atoms in the conventional cell
Cell: a = 5.573 Å, b = 5.832 Å, c = 7.321 Å, α = 111.52 °, β = 96.81 °, γ = 107.05 °
Mg ×1 at 0.5000 0.5000 0.5000; neighbours 2 F at 1.94 Å, 4 O at 2.02–2.06 Å
Mn ×1 at 0.5000 0.5000 0.0000; neighbours 4 O at 1.92–2.15 Å, 2 F at 2.11 Å
Mn ×2 at 0.1899 0.9943 0.1441; neighbours 4 O at 1.83–2.21 Å, 2 F at 2.01–2.15 Å
Mn ×1 at 0.5000 0.0000 0.5000; neighbours 4 O at 1.94–2.12 Å, 2 F at 2.04 Å
Mn ×2 at 0.1254 0.5416 0.6929; neighbours 4 O at 1.91–1.94 Å, 2 F at 1.92–2.58 Å, 1 Mn at 2.80 Å
O ×2 at 0.2191 0.6516 0.4844; neighbours 3 Mn at 1.93–2.12 Å, 1 Mg at 2.02 Å
O ×2 at 0.4247 0.8290 0.2069; neighbours 3 Mn at 1.94–2.15 Å
O ×2 at 0.0563 0.8438 0.8690; neighbours 3 Mn at 1.83–1.94 Å
O ×2 at 0.5117 0.3598 0.1999; neighbours 3 Mn at 1.91–2.21 Å, 1 Mg at 2.06 Å
F ×2 at 0.8969 0.6689 0.1554; neighbours 3 Mn at 1.92–2.15 Å
F ×2 at 0.7632 0.8365 0.5535; neighbours 1 Mg at 1.94 Å, 3 Mn at 2.01–2.58 Å
Volume 204.7 Å³ per formula unit, formation energy −990 kcal/mol